Crystal structure (computed, from a machine-learned potential, ±0.7 kcal/mol per atom)

### ZnBiWO5
Space group P2_1/c (No. 14), 32 atoms in the conventional cell
Cell: a = 5.387 Å, b = 13.666 Å, c = 7.480 Å, β = 112.04 °
Zn ×4 at 0.9209 0.9062 0.8693
Bi ×4 at 0.4083 0.0734 0.7941
W ×4 at 0.2371 0.6657 0.0595
O ×4 at 0.7489 0.1030 0.6438
O ×4 at 0.9866 0.8942 0.6230
O ×4 at 0.4449 0.1655 0.2480
O ×4 at 0.7547 0.4994 0.5008
O ×4 at 0.8610 0.2890 0.5058
Volume 127.6 Å³ per formula unit, formation energy -310 kcal/mol